## Crystal structures (computed, ±0.03 eV per atom)

Li2MnVP2O8F2
Space group P1 (No. 1), 32 atoms in the conventional cell
Cell: a = 6.587 Å, b = 7.598 Å, c = 8.034 Å, α = 78.44 °, β = 71.29 °, γ = 80.42 °
Li ×1 at 0.6094 0.7417 0.3222
Li ×1 at 0.2838 0.6125 0.1432
Li ×1 at 0.7979 0.2785 0.7415
Li ×1 at 0.3123 0.3434 0.7508
Mn ×1 at 0.4660 0.9814 0.9998
Mn ×1 at 0.7495 0.9964 0.5115
V ×1 at 0.9629 0.0015 0.0205
V ×1 at 0.2523 0.0006 0.5129
P ×1 at 0.6035 0.3453 0.2790
P ×1 at 0.9213 0.6533 0.7159
P ×1 at 0.9515 0.3216 0.2651
P ×1 at 0.5797 0.6522 0.7290
O ×1 at 0.6925 0.1684 0.0087
O ×1 at 0.4985 0.1933 0.4151
O ×1 at 0.5028 0.5339 0.2941
O ×1 at 0.9138 0.6747 0.9149
O ×1 at 0.6150 0.3362 0.0778
O ×1 at 0.0406 0.4697 0.6972
O ×1 at 0.0101 0.8189 0.5871
O ×1 at 0.7981 0.8458 0.9640
O ×1 at 0.0381 0.2336 0.0814
O ×1 at 0.9949 0.1786 0.4170
O ×1 at 0.0245 0.4998 0.2443
O ×1 at 0.4655 0.6966 0.9113
O ×1 at 0.2722 0.2430 0.0033
O ×1 at 0.5704 0.4674 0.6930
O ×1 at 0.5228 0.8026 0.5827
O ×1 at 0.1647 0.8782 0.0723
F ×1 at 0.0959 0.0894 0.7634
F ×1 at 0.3918 0.9114 0.2778
F ×1 at 0.6006 0.1046 0.7346
F ×1 at 0.7972 0.9255 0.2686
Volume 185.4 Å³ per formula unit, formation energy -34.29 eV per formula unit

---

Li2MnVP2O8F2
Space group P-1 (No. 2), 32 atoms in the conventional cell
Cell: a = 6.770 Å, b = 7.244 Å, c = 7.825 Å, α = 87.14 °, β = 88.30 °, γ = 62.89 °
Li ×2 at 0.7423 0.8095 0.8255
Li ×2 at 0.2437 0.8098 0.3235
Mn ×1 at 0.5000 0.0000 0.5000
Mn ×1 at 0.0000 0.5000 0.5000
V ×1 at 0.0000 0.0000 0.0000
V ×1 at 0.5000 0.5000 0.0000
P ×2 at 0.2840 0.2353 0.8351
P ×2 at 0.7853 0.2325 0.3400
O ×2 at 0.4055 0.6136 0.7683
O ×2 at 0.2711 0.9282 0.5632
O ×2 at 0.2310 0.0733 0.9321
O ×2 at 0.3305 0.3431 0.9814
O ×2 at 0.0915 0.3871 0.7265
O ×2 at 0.8398 0.3365 0.4854
O ×2 at 0.0044 0.8876 0.7710
O ×2 at 0.5047 0.8803 0.2749
F ×2 at 0.7671 0.2663 0.9002
F ×2 at 0.7274 0.7319 0.6117
Volume 170.6 Å³ per formula unit, formation energy -42.66 eV per formula unit

---

Li2MnVP2O8F2
Space group P-1 (No. 2), 48 atoms in the conventional cell
Cell: a = 5.084 Å, b = 10.213 Å, c = 10.252 Å, α = 78.20 °, β = 83.36 °, γ = 80.66 °
Li ×2 at 0.9952 0.9151 0.7288
Li ×2 at 0.6672 0.4127 0.6042
Li ×2 at 0.3292 0.7443 0.9378
Mn ×1 at 0.5000 0.0000 0.5000
Mn ×2 at 0.6705 0.3341 0.3328
V ×1 at 0.0000 0.0000 0.0000
V ×2 at 0.8318 0.6687 0.1673
P ×2 at 0.8130 0.6270 0.8629
P ×2 at 0.8461 0.7037 0.4734
P ×2 at 0.4850 0.9657 0.1983
O ×2 at 0.7354 0.9675 0.8944
O ×2 at 0.9729 0.6752 0.3369
O ×2 at 0.8800 0.4768 0.8659
O ×2 at 0.7763 0.8535 0.4715
O ×2 at 0.9350 0.3655 0.4328
O ×2 at 0.9349 0.3013 0.1817
O ×2 at 0.5939 0.6949 0.7690
O ×2 at 0.5962 0.6301 0.5178
O ×2 at 0.6895 0.6586 0.9987
O ×2 at 0.5512 0.8158 0.1999
O ×2 at 0.6389 0.0034 0.6655
O ×2 at 0.2667 0.9613 0.8494
F ×2 at 0.9312 0.1986 0.9328
F ×2 at 0.7538 0.1317 0.3994
F ×2 at 0.5923 0.5426 0.2648
Volume 170.8 Å³ per formula unit, formation energy -42.69 eV per formula unit

---

Rb2LiMn3F12
Space group P-1 (No. 2), 36 atoms in the conventional cell
Cell: a = 6.782 Å, b = 7.442 Å, c = 10.096 Å, α = 92.17 °, β = 92.73 °, γ = 91.80 °
Rb ×2 at 0.0110 0.2539 0.8708
Rb ×2 at 0.4955 0.2659 0.6095
Li ×2 at 0.7108 0.2042 0.2695
Mn ×1 at 0.0000 0.0000 0.5000
Mn ×1 at 0.5000 0.0000 0.0000
Mn ×2 at 0.1966 0.2533 0.2233
Mn ×1 at 0.5000 0.5000 0.0000
Mn ×1 at 0.0000 0.5000 0.5000
F ×2 at 0.7596 0.0501 0.4232
F ×2 at 0.1198 0.0334 0.3401
F ×2 at 0.1629 0.4575 0.3344
F ×2 at 0.9385 0.2563 0.1682
F ×2 at 0.2585 0.4402 0.0790
F ×2 at 0.5953 0.2372 0.0048
F ×2 at 0.6194 0.5543 0.1608
F ×2 at 0.3688 0.0299 0.8402
F ×2 at 0.2380 0.0722 0.0933
F ×2 at 0.2260 0.5883 0.5846
F ×2 at 0.4446 0.2435 0.2961
F ×2 at 0.0597 0.2697 0.5626
Volume 254.2 Å³ per formula unit, formation energy -52.70 eV per formula unit